K3Na3H6P6TeO24 polymorphs (computed, from a machine-learned potential, ±7 kcal/mol)

1) C2/c, 524.2 Å³ per formula unit, energy above the lowest 33.1 kcal/mol
   K: 8 to 11 O at 2.65–3.51 Å
   Na: 6 O at 2.33–2.61 Å
   Te: 6 O at 1.80–2.10 Å
   P: 4 O at 1.48–1.63 Å
   H: 1 O at 0.98–1.02 Å
   O: 0 to 2 H at 0.98–1.02 Å, 0 to 1 Te at 1.80–2.10 Å, 1 to 2 K at 2.65–3.51 Å, 0 to 2 P at 1.48–1.63 Å, 0 to 2 Na at 2.33–2.61 Å
2) R-3c, 539.1 Å³ per formula unit, energy above the lowest 0.0 kcal/mol
   K: 8 O at 2.59–3.22 Å
   Na: 6 O at 2.44–2.49 Å
   Te: 6 O at 1.90 Å
   P: 4 O at 1.48–1.62 Å
   H: 1 O at 0.98 Å
   O: 0 to 1 H at 0.98 Å, 0 to 1 Te at 1.90 Å, 1 K at 2.59–3.22 Å, 0 to 2 P at 1.48–1.62 Å, 0 to 2 Na at 2.44–2.49 Å


K3NaFeCl6 polymorphs (±7 kJ/mol)

1) C2/c, 321.8 Å³ per formula unit, energy above the lowest 222.9 kJ/mol; a = 10.247 Å, b = 20.554 Å, c = 7.271 Å, β = 122.8 °
   K (0.244, 0.165, 0.584): 6 Cl at 2.98–3.46 Å
   K (0.000, 0.295, 0.750): 6 Cl at 2.96–3.44 Å
   Na (0.500, 0.006, 0.250): 6 Cl at 2.65–2.87 Å
   Fe (0.000, 0.000, 0.000): 4 Cl at 2.32–2.47 Å
   Cl (0.124, 0.201, 0.122): 5 K at 2.98–3.44 Å
   Cl (0.991, 0.405, 0.480): 2 Na at 2.65–2.69 Å, 3 K at 2.96–3.32 Å
   Cl (0.680, 0.494, 0.901): 2 Fe at 2.32–2.47 Å, 1 Na at 2.87 Å, 1 K at 3.46 Å

2) R-3c, 278.5 Å³ per formula unit, energy above the lowest 0.0 kJ/mol; a = 11.877 Å, c = 13.677 Å
   K (0.000, 0.377, 0.250): 8 Cl at 3.13–3.29 Å
   Na (0.667, 0.333, 0.083): 6 Cl at 2.79 Å
   Fe (0.667, 0.333, 0.333): 6 Cl at 2.49 Å
   Cl (0.486, 0.306, 0.225): 1 Fe at 2.49 Å, 1 Na at 2.79 Å, 4 K at 3.13–3.29 Å

3) R3, 308.7 Å³ per formula unit, energy above the lowest 54.4 kJ/mol; a = 7.216 Å, c = 20.539 Å
   K (0.333, 0.667, 0.439): 6 Cl at 3.08–3.18 Å
   K (0.667, 0.333, 0.377): 6 Cl at 3.05–3.10 Å
   K (0.333, 0.667, 0.251): 6 Cl at 2.98–2.99 Å
   Na (0.667, 0.333, 0.569): 6 Cl at 2.88–2.92 Å
   Fe (0.000, 0.000, 0.410): 6 Cl at 2.49–2.54 Å
   Cl (0.055, 0.757, 0.337): 1 Fe at 2.49 Å, 1 Na at 2.88 Å, 3 K at 2.98–3.18 Å
   Cl (0.751, 0.682, 0.480): 1 Fe at 2.54 Å, 1 Na at 2.92 Å, 3 K at 2.99–3.10 Å


K3NaH4P4O14 polymorphs (±7 meV/atom)

1) P-1, 338.4 Å³ per formula unit, energy above the lowest 30 meV/atom; a = 7.322 Å, b = 9.275 Å, c = 10.955 Å, α = 97.3 °, β = 95.1 °, γ = 112.0 °
   K: 7 to 9 O at 2.65–3.43 Å
   Na: 6 O at 2.30–2.51 Å
   P: 4 O at 1.48–1.64 Å
   H: 1 O at 0.97–1.01 Å
   O: 1 to 2 P at 1.48–1.64 Å, 0 to 1 Na at 2.30–2.51 Å, 0 to 3 K at 2.65–3.43 Å, 0 to 1 H at 0.97–1.01 Å

2) Cc, 322.9 Å³ per formula unit, energy above the lowest 0 meV/atom; a = 16.727 Å, b = 7.178 Å, c = 10.924 Å, β = 100.0 °
   K: 8 to 9 O at 2.70–3.40 Å
   Na: 6 O at 2.33–2.36 Å
   P: 4 O at 1.48–1.61 Å
   H: 1 O at 1.00 Å
   O: 1 to 2 P at 1.48–1.61 Å, 1 to 3 K at 2.70–3.40 Å, 0 to 1 Na at 2.33–2.36 Å, 0 to 1 H at 1.00 Å